Reaction energies between solids at 0 K (computed, machine-learned potential)

Al2Se3 + Y2S3 → Al2S3 + Y2Se3
Formation energies (kJ/mol): Al2Se3 -508.5; Y2S3 -1175.5; Al2S3 -638.2; Y2Se3 -1059.7.
ΔE = 1×(-638.2) + 1×(-1059.7) − 1×(-508.5) − 1×(-1175.5) ≈ -14 ± 30 kJ/mol

3 RbCl + LaI3 → 3 RbI + LaCl3
Formation energies (kJ/mol): RbCl -436.0; LaI3 -673.3; RbI -333.5; LaCl3 -1075.6.
ΔE = 3×(-333.5) + 1×(-1075.6) − 3×(-436.0) − 1×(-673.3) ≈ -95 ± 7 kJ/mol

6 AgF + Sc2S3 → 3 Ag2S + 2 ScF3
Formation energies (kJ/mol): AgF -204.1; Sc2S3 -1068.4; Ag2S -29.8; ScF3 -1652.7.
ΔE = 3×(-29.8) + 2×(-1652.7) − 6×(-204.1) − 1×(-1068.4) ≈ -1102 ± 40 kJ/mol

---

4 NaF + HfBr4 ⟶ 4 NaBr + HfF4   -83 ± 2 kcal/mol
3 Rb2O + Al2S3 ⟶ 3 Rb2S + Al2O3   -269 ± 7 kcal/mol
2 BeTe + HfO2 ⟶ 2 BeO + HfTe2   -41 ± 5 kcal/mol